## Crystal structures (computed, machine-learned potential, ±0.05 eV per atom)

### C3AsN3Cl3F7
Space group C2 (No. 5), 68 atoms in the conventional cell
Cell: a = 12.147 Å, b = 10.416 Å, c = 7.821 Å, β = 97.78 °
As ×4 at 0.2391 0.2499 0.7511
C ×4 at 0.9363 0.3244 0.8787
C ×2 at 0.0000 0.1220 0.0000
C ×4 at 0.0523 0.6845 0.6272
C ×2 at 0.0000 0.8679 0.5000
N ×4 at 0.0654 0.1928 0.1161
N ×2 at 0.0000 0.3861 0.0000
N ×4 at 0.9430 0.8117 0.3640
N ×2 at 0.0000 0.6143 0.5000
Cl ×4 at 0.8585 0.3967 0.7196
Cl ×2 at 0.0000 0.9659 0.0000
Cl ×4 at 0.1200 0.6029 0.7981
Cl ×2 at 0.0000 0.0317 0.5000
F ×4 at 0.2791 0.3824 0.6445
F ×4 at 0.8749 0.7155 0.8274
F ×4 at 0.7465 0.6561 0.5727
F ×4 at 0.8995 0.2837 0.3199
F ×4 at 0.3050 0.6184 0.1392
F ×4 at 0.7704 0.3422 0.0669
F ×4 at 0.6350 0.6287 0.2306
Volume 245.1 Å³ per formula unit, formation energy −15.51 eV per formula unit

### Cs2CrCl4
Space group I4/mmm (No. 139), 14 atoms in the conventional cell
Cell: a = 5.118 Å, c = 16.377 Å
Cs ×4 at 0.0000 0.0000 0.3581
Cr ×2 at 0.0000 0.0000 0.0000
Cl ×4 at 0.5000 0.0000 0.0000
Cl ×4 at 0.5000 0.5000 0.3525
Volume 214.5 Å³ per formula unit, formation energy −13.81 eV per formula unit

### CaZnPb
Space group P6_3mc (No. 186), 6 atoms in the conventional cell
Cell: a = 4.695 Å, c = 7.629 Å
Ca ×2 at 0.0000 0.0000 0.4912
Zn ×2 at 0.3333 0.6667 0.2999
Pb ×2 at 0.3333 0.6667 0.7089
Volume 72.8 Å³ per formula unit, formation energy −1.36 eV per formula unit